Crystal structure (calculated, machine-learned potential, ±0.05 eV/atom)

### K4MnH6S4O18
Space group Pccn (No. 56), 132 atoms in the conventional cell
Cell: a = 7.438 Å, b = 20.821 Å, c = 10.726 Å
K ×8 at 0.5955 0.1669 0.1372; neighbours 9 O at 2.71–3.45 Å
K ×8 at 0.2244 0.4429 0.8396; neighbours 10 O at 2.73–3.47 Å
Mn ×4 at 0.2500 0.2500 0.8446; neighbours 6 O at 2.13–2.19 Å
H ×8 at 0.5945 0.0706 0.5499; neighbours 1 O at 1.01 Å
H ×8 at 0.5927 0.2871 0.3496; neighbours 1 O at 0.98 Å
H ×8 at 0.5681 0.2245 0.4284; neighbours 1 O at 0.98 Å
S ×8 at 0.7625 0.0722 0.3865; neighbours 4 O at 1.44–1.58 Å
S ×8 at 0.3689 0.1609 0.5926; neighbours 4 O at 1.47 Å
O ×8 at 0.5916 0.0791 0.3232; neighbours 1 S at 1.45 Å, 3 K at 2.71–3.47 Å
O ×8 at 0.8723 0.0197 0.3432; neighbours 1 S at 1.44 Å, 2 K at 2.73–2.76 Å
O ×8 at 0.8633 0.1325 0.3911; neighbours 1 S at 1.46 Å, 3 K at 2.75–3.45 Å
O ×8 at 0.7193 0.0556 0.5267; neighbours 1 H at 1.01 Å, 1 S at 1.58 Å, 2 K at 2.78–2.95 Å
O ×8 at 0.2676 0.1758 0.7079; neighbours 1 S at 1.48 Å, 1 Mn at 2.13 Å, 2 K at 2.81–2.85 Å
O ×8 at 0.2512 0.1757 0.4850; neighbours 1 S at 1.48 Å, 1 Mn at 2.16 Å, 2 K at 2.93–3.06 Å
O ×8 at 0.4078 0.0918 0.5930; neighbours 1 S at 1.47 Å, 2 K at 2.91–3.13 Å
O ×8 at 0.5357 0.1989 0.5858; neighbours 1 S at 1.47 Å, 2 K at 2.88 Å
O ×8 at 0.5442 0.2436 0.3468; neighbours 2 H at 0.98 Å, 1 Mn at 2.19 Å, 1 K at 2.78 Å
Volume 415.2 Å³ per formula unit, formation energy −1.759 eV/atom


Crystal structure (±0.7 kcal/mol per atom)

### MgAsO8
Space group P1 (No. 1), 80 atoms in the conventional cell
Cell: a = 9.297 Å, b = 11.115 Å, c = 13.725 Å, α = 91.04 °, β = 91.99 °, γ = 91.49 °
Mg: neighbours 4 to 5 O at 1.88–2.40 Å
As: neighbours 4 O at 1.64–1.77 Å
O: neighbours 0 to 1 As at 1.64–1.77 Å, 0 to 1 Mg at 1.88–2.40 Å, 0 to 2 O at 1.21–1.28 Å
Volume 177.1 Å³ per formula unit, formation energy -185 kcal/mol